Crystal structures of TlFeSe2 (computed, ±0.6 kcal/mol)

1) I-4m2, 99.5 Å³ per formula unit, energy above the lowest 5.0 kcal/mol; a = 3.830 Å, c = 13.564 Å
   Tl (0.000, 0.000, 0.000): 8 Se at 3.36 Å
   Fe (0.000, 0.500, 0.750): 4 Se at 2.38 Å
   Se (0.000, 0.000, 0.646): 2 Fe at 2.38 Å, 4 Tl at 3.36 Å

2) C2/m, 100.8 Å³ per formula unit, energy above the lowest 0.0 kcal/mol; a = 11.904 Å, b = 5.500 Å, c = 7.054 Å, β = 119.2 °
   Tl (0.672, 0.500, 0.628): 6 Se at 3.16–3.44 Å
   Fe (0.500, 0.749, 0.000): 4 Se at 2.36 Å
   Se (0.956, 0.500, 0.701): 2 Fe at 2.36 Å, 3 Tl at 3.16–3.44 Å
   Se (0.820, 0.000, 0.911): 2 Fe at 2.36 Å, 3 Tl at 3.20–3.35 Å